Relaxed crystal structure (calculated, ±0.03 eV per atom)

### SiC2N6F6
Space group C2 (No. 5), 30 atoms in the conventional cell
Cell: a = 9.502 Å, b = 6.281 Å, c = 7.306 Å, β = 96.76 °
Si ×2 at 0.0000 0.2847 0.0000; neighbours 6 F at 1.68 Å
C ×4 at 0.2369 0.5167 0.6522; neighbours 2 N at 1.16–1.33 Å
N ×4 at 0.2945 0.3952 0.7899; neighbours 1 N at 1.10 Å, 1 C at 1.33 Å
N ×4 at 0.1961 0.6043 0.5172; neighbours 1 C at 1.16 Å
N ×4 at 0.1527 0.7908 0.1019; neighbours 1 N at 1.10 Å
F ×4 at 0.1641 0.2841 0.1175; neighbours 1 Si at 1.69 Å
F ×4 at 0.9493 0.4730 0.1427; neighbours 1 Si at 1.68 Å
F ×4 at 0.9489 0.0942 0.1416; neighbours 1 Si at 1.69 Å
Volume 216.5 Å³ per formula unit, formation energy -12.29 eV per formula unit

NaCNO polymorphs (±3 kJ/mol)

1) P1, 54.3 Å³ per formula unit, relative energy 0.0 kJ/mol; a = 3.533 Å, b = 3.534 Å, c = 5.205 Å, α = 75.0 °, β = 75.4 °, γ = 61.0 °
   Na (0.492, 0.492, 0.505): 3 N at 2.41–2.44 Å, 3 O at 2.41–2.45 Å
   C (0.993, 0.993, 0.999): 1 N at 1.18 Å, 1 O at 1.22 Å
   N (0.097, 0.090, 0.767): 1 C at 1.18 Å, 3 Na at 2.41–2.44 Å
   O (0.887, 0.895, 0.240): 1 C at 1.22 Å, 3 Na at 2.41–2.45 Å
2) R3m, 55.0 Å³ per formula unit, relative energy 0.1 kJ/mol; a = 3.557 Å, c = 15.050 Å
   Na (0.333, 0.667, 0.163): 3 N at 2.43 Å, 3 O at 2.44 Å
   C (0.667, 0.333, 0.332): 1 N at 1.18 Å, 1 O at 1.22 Å
   N (0.000, 0.000, 0.077): 1 C at 1.18 Å, 3 Na at 2.43 Å
   O (0.667, 0.333, 0.251): 1 C at 1.22 Å, 3 Na at 2.44 Å

Relaxed crystal structures (±5 kJ/mol per atom)

### SnC8N2S6
Space group P1 (No. 1), 68 atoms in the conventional cell
Cell: a = 10.412 Å, b = 11.960 Å, c = 13.865 Å, α = 112.56 °, β = 98.04 °, γ = 104.08 °
Sn: neighbours 3 to 5 S at 2.24–3.41 Å, 0 to 1 C at 2.09–2.23 Å
C: neighbours 1 to 3 C at 1.31–1.75 Å, 0 to 1 Sn at 2.09–2.23 Å, 0 to 1 S at 1.53–1.73 Å, 0 to 1 N at 1.32–1.52 Å
S: neighbours 0 to 1 C at 1.53–1.73 Å, 0 to 2 Sn at 2.24–3.41 Å, 0 to 1 N at 1.67–1.76 Å
N: neighbours 1 to 3 C at 1.32–1.52 Å, 0 to 2 S at 1.67–1.76 Å
Volume 373.3 Å³ per formula unit, formation energy 1321 kJ/mol

### SnC2N2S2
Space group P-1 (No. 2), 14 atoms in the conventional cell
Cell: a = 4.868 Å, b = 5.631 Å, c = 10.167 Å, α = 101.08 °, β = 96.99 °, γ = 93.86 °
Sn ×2; neighbours 2 N at 2.19–2.26 Å, 3 S at 2.82–3.36 Å
C ×2; neighbours 1 N at 1.17 Å, 1 S at 1.63 Å
C ×2; neighbours 1 N at 1.17 Å, 1 S at 1.64 Å
S ×2; neighbours 1 C at 1.63 Å, 2 Sn at 3.06–3.36 Å
S ×2; neighbours 1 C at 1.64 Å, 1 Sn at 2.82 Å
N ×2; neighbours 1 C at 1.17 Å, 1 Sn at 2.26 Å
N ×2; neighbours 1 C at 1.17 Å, 1 Sn at 2.19 Å
Volume 135.1 Å³ per formula unit, formation energy 113 kJ/mol

### TlCNS
Space group Pbcm (No. 57), 16 atoms in the conventional cell
Cell: a = 6.696 Å, b = 6.731 Å, c = 7.448 Å
Tl ×4; neighbours 4 N at 3.05–3.10 Å, 4 S at 3.26–3.28 Å
C ×4; neighbours 1 N at 1.18 Å, 1 S at 1.65 Å
S ×4; neighbours 1 C at 1.65 Å, 4 Tl at 3.26–3.28 Å
N ×4; neighbours 1 C at 1.18 Å, 4 Tl at 3.05–3.10 Å
Volume 83.9 Å³ per formula unit, formation energy 31 kJ/mol

### TlC4NS4
Space group P-1 (No. 2), 20 atoms in the conventional cell
Cell: a = 5.459 Å, b = 5.720 Å, c = 12.471 Å, α = 97.95 °, β = 94.00 °, γ = 99.19 °
Tl ×2; neighbours 7 S at 2.67–3.59 Å
C ×2; neighbours 2 C at 1.35–1.37 Å
C ×2; neighbours 1 N at 1.37 Å, 2 C at 1.37–1.47 Å
C ×2; neighbours 2 C at 1.35–1.47 Å, 1 S at 1.73 Å
C ×2; neighbours 1 N at 1.30 Å, 2 S at 1.74–1.75 Å
S ×2; neighbours 2 C at 1.73–1.75 Å
S ×2; neighbours 1 S at 2.04 Å, 2 Tl at 2.70–2.71 Å
S ×2; neighbours 1 C at 1.74 Å, 3 Tl at 2.81–3.59 Å
S ×2; neighbours 1 S at 2.04 Å, 2 Tl at 2.67–2.72 Å
N ×2; neighbours 2 C at 1.30–1.37 Å
Volume 189.6 Å³ per formula unit, formation energy 437 kJ/mol

### TlC4NS4
Space group P-1 (No. 2), 20 atoms in the conventional cell
Cell: a = 6.974 Å, b = 7.554 Å, c = 8.393 Å, α = 110.16 °, β = 96.31 °, γ = 100.17 °
Tl ×2; neighbours 4 S at 2.97–3.38 Å
C ×2; neighbours 2 C at 1.27–1.29 Å
C ×2; neighbours 1 N at 1.21 Å, 1 C at 1.29 Å
C ×2; neighbours 1 C at 1.27 Å, 1 S at 1.57 Å
C ×2; neighbours 1 N at 1.29 Å, 1 S at 1.61 Å
S ×2; neighbours 1 C at 1.57 Å, 1 Tl at 3.38 Å
S ×2; neighbours 1 S at 2.05 Å, 2 Tl at 2.97 Å
S ×2; neighbours 1 C at 1.61 Å, 1 S at 2.19 Å
S ×2; neighbours 2 S at 2.05–2.19 Å, 1 Tl at 3.17 Å
N ×2; neighbours 2 C at 1.21–1.29 Å
Volume 200.8 Å³ per formula unit, formation energy 605 kJ/mol

### C6SbN9
Space group Cmcm (No. 63), 64 atoms in the conventional cell
Cell: a = 7.786 Å, b = 11.622 Å, c = 9.798 Å
Sb ×4; neighbours 5 N at 2.21–2.32 Å
C ×8; neighbours 2 N at 1.16–1.33 Å
C ×16; neighbours 2 N at 1.17–1.29 Å
N ×4; neighbours 2 C at 1.33 Å, 1 Sb at 2.21 Å
N ×8; neighbours 1 C at 1.16 Å
N ×8; neighbours 2 C at 1.29 Å
N ×16; neighbours 1 C at 1.17 Å, 1 Sb at 2.32 Å
Volume 221.7 Å³ per formula unit, formation energy 838 kJ/mol

### C3Sb2N6
Space group C2/m (No. 12), 22 atoms in the conventional cell
Cell: a = 16.666 Å, b = 3.547 Å, c = 5.291 Å, β = 92.76 °
Sb ×4; neighbours 3 N at 2.09–2.16 Å
C ×4; neighbours 2 N at 1.18–1.29 Å
C ×2; neighbours 2 N at 1.23 Å
N ×4; neighbours 1 C at 1.29 Å, 2 Sb at 2.16 Å
N ×4; neighbours 1 C at 1.18 Å
N ×4; neighbours 1 C at 1.23 Å, 1 Sb at 2.09 Å
Volume 156.2 Å³ per formula unit, formation energy 514 kJ/mol

### Sc2C3N6
Space group R-3c (No. 167), 66 atoms in the conventional cell
Cell: a = 5.932 Å, c = 28.891 Å
Sc ×12; neighbours 6 N at 2.17–2.21 Å
C ×18; neighbours 2 N at 1.22 Å
N ×36; neighbours 1 C at 1.22 Å, 2 Sc at 2.17–2.21 Å
Volume 146.7 Å³ per formula unit, formation energy -805 kJ/mol
Same arrangement of atoms: Y2C3N6, Fe2C3N6, In2C3N6, Lu2C3N6

C2N2O5 polymorphs (±7 meV/atom)

a) P2_1, 129.2 Å³ per formula unit, energy above the lowest 0 meV/atom; a = 3.944 Å, b = 6.508 Å, c = 10.075 Å, β = 92.1 °
   C: 2 O at 1.16 Å
   N: 1 O at 1.19 Å
   O: 0 to 1 C at 1.16 Å, 0 to 2 N at 1.19 Å
b) P1, 128.7 Å³ per formula unit, energy above the lowest 0 meV/atom; a = 3.740 Å, b = 6.618 Å, c = 10.404 Å, α = 89.9 °, β = 89.9 °, γ = 88.0 °
   C: 2 O at 1.16 Å
   N: 1 O at 1.19 Å
   O: 0 to 1 C at 1.16 Å, 0 to 2 N at 1.19 Å

Fe2C3N6 polymorphs

a) R-3c, 128.1 Å³ per formula unit, energy above the lowest 0 meV/atom; a = 5.610 Å, c = 28.197 Å
   Fe (0.333, 0.667, 0.832): 6 N at 2.06–2.11 Å
   C (0.689, 0.000, 0.750): 2 N at 1.22 Å
   N (0.667, 0.946, 0.792): 1 C at 1.22 Å, 2 Fe at 2.06–2.11 Å
b) R32, 131.3 Å³ per formula unit, energy above the lowest 86 meV/atom; a = 5.614 Å, c = 14.429 Å
   Fe (0.000, 0.000, 0.171): 6 N at 2.07–2.13 Å
   C (0.667, 0.036, 0.333): 2 N at 1.22 Å
   N (0.332, 0.248, 0.080): 1 C at 1.22 Å, 2 Fe at 2.07–2.13 Å

Isostructural Z4C3N, Z = Ti, Zr and Hf, R-3m (No. 166) (±0.05 eV per atom)

Ti4C3N: a 3.035 Å; c 29.745 Å; formation energy from the elements -9.26 eV per formula unit. Zr4C3N: a 3.295 Å; c 32.251 Å; formation energy from the elements -10.28 eV per formula unit. Hf4C3N: a 3.260 Å; c 31.907 Å; formation energy from the elements -10.80 eV per formula unit.